# Relaxed crystal structure (computed, ±0.7 kcal/mol per atom)

### CdHg6As4Br6
Space group Pa-3 (No. 205), 68 atoms in the conventional cell
Cell: a = 12.322 Å
Cd ×4 at 0.0000 0.5000 0.0000; neighbours 6 Br at 2.78 Å
Hg ×24 at 0.2127 0.2169 0.9747; neighbours 2 As at 2.52 Å, 4 Br at 3.00–3.27 Å
As ×8 at 0.3309 0.6691 0.1691; neighbours 1 As at 2.41 Å, 3 Hg at 2.52 Å
As ×8 at 0.2819 0.2181 0.7819; neighbours 1 As at 2.41 Å, 3 Hg at 2.52 Å
Br ×24 at 0.5346 0.7193 0.4603; neighbours 1 Cd at 2.78 Å, 4 Hg at 3.00–3.27 Å
Volume 467.7 Å³ per formula unit, formation energy -179 kcal/mol